Crystal structures (calculated, ±0.03 eV per atom)

Li3Mn4CrO8
Space group C2/m (No. 12), 32 atoms in the conventional cell
Cell: a = 10.551 Å, b = 5.830 Å, c = 5.941 Å, β = 124.07 °
Li ×4 at 0.2500 0.7500 0.5000; neighbours 6 O at 2.14–2.21 Å
Li ×2 at 0.0000 0.0000 0.5000; neighbours 6 O at 2.16–2.34 Å
Mn ×2 at 0.0000 0.5000 0.5000; neighbours 6 O at 2.09–2.19 Å
Mn ×2 at 0.5000 0.5000 0.0000; neighbours 6 O at 2.08–2.19 Å
Mn ×4 at 0.2500 0.7500 0.0000; neighbours 6 O at 1.96–2.23 Å
Cr ×2 at 0.0000 0.5000 0.0000; neighbours 6 O at 2.00–2.04 Å
O ×4 at 0.2333 0.5000 0.2075; neighbours 2 Mn at 1.98 Å, 1 Cr at 2.04 Å, 3 Li at 2.20–2.34 Å
O ×8 at 0.0051 0.7410 0.2457; neighbours 1 Cr at 2.00 Å, 3 Mn at 2.08–2.23 Å, 2 Li at 2.14–2.16 Å
O ×4 at 0.2499 0.0000 0.2202; neighbours 4 Mn at 1.96–2.19 Å, 2 Li at 2.21 Å
Volume 151.4 Å³ per formula unit, formation energy -34.75 eV per formula unit

Li2MnCr3O8
Space group P6_3mc (No. 186), 28 atoms in the conventional cell
Cell: a = 5.721 Å, c = 9.204 Å
Li ×2 at 0.6667 0.3333 0.3959; neighbours 4 O at 1.89–1.91 Å
Li ×2 at 0.0000 0.0000 0.4947; neighbours 4 O at 1.73–1.92 Å
Mn ×2 at 0.6667 0.3333 0.9854; neighbours 6 O at 1.94 Å
Cr ×6 at 0.8285 0.6571 0.7130; neighbours 6 O at 1.91–1.99 Å
O ×6 at 0.8322 0.6643 0.0980; neighbours 1 Li at 1.92 Å, 1 Mn at 1.94 Å, 2 Cr at 1.99 Å
O ×6 at 0.5206 0.4794 0.8456; neighbours 1 Li at 1.91 Å, 1 Mn at 1.94 Å, 2 Cr at 1.96 Å
O ×2 at 0.6667 0.3333 0.6011; neighbours 1 Li at 1.89 Å, 3 Cr at 1.91 Å
O ×2 at 0.0000 0.0000 0.8070; neighbours 1 Li at 1.73 Å, 3 Cr at 1.91 Å
Volume 130.5 Å³ per formula unit, formation energy -30.65 eV per formula unit

LiMnCr2O6
Space group P1 (No. 1), 10 atoms in the conventional cell
Cell: a = 2.869 Å, b = 5.775 Å, c = 6.349 Å, α = 102.12 °, β = 102.99 °, γ = 90.46 °
Li ×1 at 0.3364 0.1700 0.6726; neighbours 6 O at 2.07–2.14 Å
Mn ×1 at 0.6602 0.3478 0.3216; neighbours 6 O at 1.89–1.94 Å
Cr ×1 at 0.3365 0.6694 0.6639; neighbours 6 O at 1.96–1.98 Å
Cr ×1 at 0.0002 0.9806 0.0190; neighbours 6 O at 1.83–1.97 Å
O ×1 at 0.1719 0.5633 0.3388; neighbours 2 Mn at 1.89 Å, 1 Cr at 1.97 Å
O ×1 at 0.8554 0.9075 0.6972; neighbours 3 Cr at 1.94–1.97 Å, 2 Li at 2.09–2.14 Å
O ×1 at 0.1602 0.1243 0.3286; neighbours 1 Cr at 1.91 Å, 2 Mn at 1.94 Å, 1 Li at 2.09 Å
O ×1 at 0.8183 0.4304 0.6358; neighbours 1 Mn at 1.90 Å, 2 Cr at 1.97 Å, 2 Li at 2.12–2.13 Å
O ×1 at 0.4995 0.7703 0.9916; neighbours 3 Cr at 1.83–1.98 Å
O ×1 at 0.5028 0.2126 0.0139; neighbours 1 Mn at 1.89 Å, 2 Cr at 1.96 Å, 1 Li at 2.07 Å
Volume 100.0 Å³ per formula unit, formation energy -20.68 eV per formula unit

Li24Mn7Cr5O36
Space group P1 (No. 1), 72 atoms in the conventional cell
Cell: a = 4.906 Å, b = 9.541 Å, c = 13.005 Å, α = 97.25 °, β = 100.81 °, γ = 94.71 °
Li: neighbours 6 O at 1.97–2.21 Å
Mn: neighbours 6 O at 1.87–1.94 Å, 0 to 2 Mn at 2.81 Å
Cr: neighbours 6 O at 1.84–1.96 Å
O: neighbours 0 to 2 Mn at 1.87–1.94 Å, 0 to 2 Cr at 1.84–1.96 Å, 4 Li at 1.97–2.21 Å
Volume 589.7 Å³ per formula unit, formation energy -159.78 eV per formula unit

Li2Mn3CrO8
Space group P-1 (No. 2), 14 atoms in the conventional cell
Cell: a = 5.666 Å, b = 5.797 Å, c = 5.804 Å, α = 119.07 °, β = 118.92 °, γ = 90.06 °
Li ×1 at 0.0000 0.5000 0.0000; neighbours 6 O at 2.06–2.17 Å
Li ×1 at 0.5000 0.5000 0.5000; neighbours 6 O at 2.14–2.30 Å
Mn ×1 at 0.5000 0.0000 0.0000; neighbours 6 O at 1.91–2.18 Å
Mn ×1 at 0.5000 0.0000 0.5000; neighbours 6 O at 1.89–1.91 Å
Mn ×1 at 0.0000 0.0000 0.5000; neighbours 6 O at 1.92 Å
Cr ×1 at 0.0000 0.0000 0.0000; neighbours 6 O at 1.95–1.99 Å
O ×2 at 0.2455 0.7727 0.4847; neighbours 3 Mn at 1.89–2.18 Å, 2 Li at 2.06–2.15 Å
O ×2 at 0.7629 0.7933 0.5309; neighbours 2 Mn at 1.91–1.93 Å, 1 Cr at 1.99 Å, 1 Li at 2.14 Å
O ×2 at 0.7198 0.1986 0.9487; neighbours 2 Mn at 1.90 Å, 1 Cr at 1.95 Å, 1 Li at 2.17 Å
O ×2 at 0.2301 0.2059 0.9561; neighbours 2 Mn at 1.93 Å, 1 Cr at 1.95 Å, 2 Li at 2.14–2.30 Å
Volume 138.7 Å³ per formula unit, formation energy -29.07 eV per formula unit

Li32Mn13Cr3O48
Space group P1 (No. 1), 96 atoms in the conventional cell
Cell: a = 4.897 Å, b = 8.503 Å, c = 19.058 Å, α = 81.85 °, β = 85.28 °, γ = 89.70 °
Li: neighbours 6 O at 1.99–2.22 Å
Mn: neighbours 6 O at 1.88–1.93 Å, 0 to 2 Mn at 2.81 Å
Cr: neighbours 6 O at 1.84–1.95 Å
O: neighbours 1 to 2 Mn at 1.88–1.93 Å, 4 Li at 1.99–2.22 Å, 0 to 1 Cr at 1.84–1.95 Å
Volume 782.9 Å³ per formula unit, formation energy -212.67 eV per formula unit

Li4Mn3Cr2O10
Space group P1 (No. 1), 19 atoms in the conventional cell
Cell: a = 5.022 Å, b = 5.098 Å, c = 7.609 Å, α = 108.67 °, β = 101.97 °, γ = 100.59 °
Li ×1 at 0.2297 0.9610 0.4487; neighbours 5 O at 1.94–2.45 Å
Li ×1 at 0.5018 0.4866 0.5105; neighbours 6 O at 1.99–2.31 Å
Li ×1 at 0.6086 0.7273 0.2309; neighbours 6 O at 2.00–2.44 Å
Li ×1 at 0.7972 0.0766 0.5883; neighbours 6 O at 2.01–2.34 Å
Mn ×1 at 0.0005 0.5018 0.9965; neighbours 6 O at 1.91–2.18 Å
Mn ×1 at 0.6918 0.8885 0.8927; neighbours 6 O at 1.84–1.99 Å
Mn ×1 at 0.3037 0.1103 0.1023; neighbours 6 O at 1.89–2.14 Å
Cr ×1 at 0.1050 0.6931 0.6886; neighbours 6 O at 1.92–2.07 Å
Cr ×1 at 0.8965 0.3045 0.3042; neighbours 6 O at 1.90–2.07 Å
O ×1 at 0.0302 0.0672 0.8552; neighbours 3 Mn at 1.90–2.18 Å, 1 Cr at 2.07 Å, 1 Li at 2.14 Å
O ×1 at 0.3429 0.7350 0.9528; neighbours 3 Mn at 1.96–2.05 Å, 1 Cr at 2.04 Å, 1 Li at 2.27 Å
O ×1 at 0.1209 0.3160 0.5413; neighbours 2 Cr at 1.90–1.92 Å, 3 Li at 1.94–2.04 Å
O ×1 at 0.2305 0.4725 0.2206; neighbours 2 Mn at 1.92 Å, 1 Cr at 2.05 Å, 2 Li at 2.07–2.31 Å
O ×1 at 0.4673 0.8700 0.6631; neighbours 1 Mn at 1.84 Å, 1 Cr at 1.95 Å, 3 Li at 1.99–2.08 Å
O ×1 at 0.5377 0.1163 0.3333; neighbours 1 Mn at 1.89 Å, 1 Cr at 1.97 Å, 4 Li at 2.00–2.19 Å
O ×1 at 0.7784 0.5357 0.7733; neighbours 2 Mn at 1.91 Å, 1 Cr at 2.01 Å, 2 Li at 2.09–2.34 Å
O ×1 at 0.8729 0.6864 0.4499; neighbours 2 Cr at 1.93–1.95 Å, 4 Li at 2.00–2.16 Å
O ×1 at 0.6787 0.2735 0.0404; neighbours 3 Mn at 1.95–2.12 Å, 1 Cr at 2.02 Å, 1 Li at 2.44 Å
O ×1 at 0.9185 0.9042 0.1379; neighbours 3 Mn at 1.94–2.15 Å, 2 Li at 2.02–2.45 Å, 1 Cr at 2.07 Å
Volume 173.8 Å³ per formula unit, formation energy -41.44 eV per formula unit

Li5Mn2CrO8
Space group C2/m (No. 12), 32 atoms in the conventional cell
Cell: a = 9.861 Å, b = 5.666 Å, c = 5.758 Å, β = 125.21 °
Li ×2 at 0.0000 0.5000 0.5000; neighbours 6 O at 2.05–2.09 Å
Li ×2 at 0.5000 0.5000 0.5000; neighbours 6 O at 2.02 Å
Li ×2 at 0.0000 0.5000 0.0000; neighbours 6 O at 2.02 Å
Li ×4 at 0.7500 0.2500 0.5000; neighbours 6 O at 2.11–2.14 Å
Mn ×4 at 0.2500 0.7500 0.0000; neighbours 6 O at 1.89–1.93 Å
Cr ×2 at 0.0000 0.0000 0.0000; neighbours 6 O at 1.96–1.99 Å
O ×4 at 0.7537 0.0000 0.7749; neighbours 2 Mn at 1.93 Å, 1 Cr at 1.99 Å, 3 Li at 2.05–2.11 Å
O ×4 at 0.7502 0.5000 0.7766; neighbours 2 Mn at 1.91 Å, 4 Li at 2.02–2.13 Å
O ×8 at 0.0157 0.2426 0.7744; neighbours 1 Mn at 1.89 Å, 1 Cr at 1.96 Å, 4 Li at 2.02–2.14 Å
Volume 131.4 Å³ per formula unit, formation energy -35.49 eV per formula unit